Mixtures of solids and their lowest-energy products at 0 K (computed)

Na2S + HfS2: no products of lower energy found
ThF4 + CrF3: no products of lower energy found
3 PbCl4 + 4 Al = 3 Pb + 4 AlCl3   -18.70 ± 0.4 eV


Solid-state reactions, energies at 0 K

3 Na2S + Al2Te3 -> 3 Na2Te + Al2S3
Formation energies (kcal/mol): Na2S −88.8; Al2Te3 −65.2; Na2Te −76.8; Al2S3 −152.5.
ΔE = 3×(−76.8) + 1×(−152.5) − 3×(−88.8) − 1×(−65.2) ≈ −51 ± 10 kcal/mol

CaI2 + SrSe -> CaSe + SrI2
Formation energies (kcal/mol): CaI2 −128.4; SrSe −109.8; CaSe −106.7; SrI2 −135.7.
ΔE = 1×(−106.7) + 1×(−135.7) − 1×(−128.4) − 1×(−109.8) ≈ −4 ± 3 kcal/mol

6 LiCl + Al2Se3 -> 3 Li2Se + 2 AlCl3
Formation energies (kcal/mol): LiCl −98.0; Al2Se3 −121.5; Li2Se −100.5; AlCl3 −169.9.
ΔE = 3×(−100.5) + 2×(−169.9) − 6×(−98.0) − 1×(−121.5) ≈ 68 ± 12 kcal/mol

3 BaI2 + Ga2Se3 -> 3 BaSe + 2 GaI3
Formation energies (kcal/mol): BaI2 −145.8; Ga2Se3 −85.6; BaSe −110.4; GaI3 −53.7.
ΔE = 3×(−110.4) + 2×(−53.7) − 3×(−145.8) − 1×(−85.6) ≈ 84 ± 10 kcal/mol

3 CdO + Sc2Se3 -> 3 CdSe + Sc2O3
Formation energies (kcal/mol): CdO −61.4; Sc2Se3 −227.1; CdSe −34.7; Sc2O3 −459.5.
ΔE = 3×(−34.7) + 1×(−459.5) − 3×(−61.4) − 1×(−227.1) ≈ −152 ± 8 kcal/mol

LiCl + KF -> LiF + KCl
Formation energies (kcal/mol): LiCl −98.0; KF −135.8; LiF −148.1; KCl −104.4.
ΔE = 1×(−148.1) + 1×(−104.4) − 1×(−98.0) − 1×(−135.8) ≈ −19 ± 0.7 kcal/mol


Isostructural NaMgTPS2O12, T = Ti, Zr and Hf, Cc (No. 9) (±3 kJ/mol per atom)

NaMgTiPS2O12: a 14.760 Å; b 8.515 Å; c 21.632 Å; β 90.4 °; volume per formula unit 226.5 Å³; energy of formation -4070 kJ/mol. NaMgZrPS2O12: a 15.061 Å; b 8.679 Å; c 22.277 Å; β 90.1 °; volume per formula unit 242.7 Å³; energy of formation -4262 kJ/mol. NaMgHfPS2O12: a 15.028 Å; b 8.663 Å; c 22.234 Å; β 90.2 °; volume per formula unit 241.2 Å³; energy of formation -4289 kJ/mol.


Solid-state reactions, energies at 0 K

Na2S + BeSe ⟶ Na2Se + BeS
Formation energies (kcal/mol): Na2S -89; BeSe -49; Na2Se -88; BeS -62.
ΔE = 1×(-88) + 1×(-62) − 1×(-89) − 1×(-49) = -12 ± 3 kcal/mol

Al2S3 + Nd2O3 ⟶ Al2O3 + Nd2S3
Formation energies (kcal/mol): Al2S3 -152.5; Nd2O3 -431.8; Al2O3 -402.7; Nd2S3 -279.2.
ΔE = 1×(-402.7) + 1×(-279.2) − 1×(-152.5) − 1×(-431.8) ≈ -98 ± 5 kcal/mol


3 Na2S + 2 YI3 = 6 NaI + Y2S3   -537 ± 40 kJ/mol
4 GaCl3 + 3 HfO2 = 2 Ga2O3 + 3 HfCl4   248 ± 40 kJ/mol
3 MgS + Gd2Te3 = 3 MgTe + Gd2S3   23 ± 30 kJ/mol
3 CdS + Lu2Te3 = 3 CdTe + Lu2S3   -211 ± 30 kJ/mol
2 KF + BaCl2 = 2 KCl + BaF2   -86 ± 5 kJ/mol
6 NaI + Lu2Se3 = 3 Na2Se + 2 LuI3   545 ± 50 kJ/mol
2 MgSe + HfF4 = 2 MgF2 + HfSe2   -171 ± 30 kJ/mol
Li2Se + MgO = Li2O + MgSe   130 ± 14 kJ/mol


Na–S compounds (±3 kJ/mol per atom of the compound)

- Na2S: S per Na 0.50, formation energy per Na -186 kJ/mol, formation energy per S -372 kJ/mol
- NaS: S per Na 1.00, formation energy per Na -199 kJ/mol, formation energy per S -199 kJ/mol
- NaS2: S per Na 2.00, formation energy per Na -210 kJ/mol, formation energy per S -105 kJ/mol
- Na2S5: S per Na 2.50, formation energy per Na -212 kJ/mol, formation energy per S -85 kJ/mol

NaS + S → NaS2: -12 ± 10 kJ/mol, or -12 per S
2 NaS2 + S → Na2S5: -4 ± 20 kJ/mol, or -4 per S


Solid-state reactions, energies at 0 K

3 Na2S + 2 LuI3 = 6 NaI + Lu2S3   −152 ± 9 kcal/mol
Nd2O3 + Gd2Te3 = Nd2Te3 + Gd2O3   −17 ± 7 kcal/mol
2 Gd2Te3 + 3 HfSe2 = 2 Gd2Se3 + 3 HfTe2   −8 ± 13 kcal/mol
GaF3 + NdI3 = GaI3 + NdF3   −47 ± 1.3 kcal/mol


Mixtures of solids and their lowest-energy products at 0 K

2 Na2S + Lu -> 3 Na + NaLuS2   -0.83 ± 0.2 eV
2 GeF2 + Zr -> 2 Ge + ZrF4   -6.90 ± 0.14 eV
BaI2 + GeI2: no products of lower energy found
13 ReO2 + 22 SrO -> 5 Re + 2 Sr11Re4O24   -13.72 ± 0.8 eV
WO3 + 2 Pm -> W + Pm2O3   -10.19 ± 0.12 eV
DyI3 + ZrI4: no products of lower energy found
La2Se3 + 2 K -> K2Se + 2 LaSe   -1.17 ± 0.3 eV
SnBr4 + BeBr2: no products of lower energy found
DyN + Mn3N2: no products of lower energy found
3 WCl4 + 4 Al -> 3 W + 4 AlCl3   -14.95 ± 0.4 eV